Relaxed crystal structure (computed, machine-learned potential, ±5 kJ/mol per atom)

Mg3Ga
Space group Pmm2 (No. 25), 4 atoms in the conventional cell
Cell: a = 3.181 Å, b = 4.934 Å, c = 5.254 Å
Mg ×1 at 0.5000 0.5000 0.6712; neighbours 8 Mg at 3.06–3.18 Å, 4 Ga at 3.06–3.08 Å
Mg ×1 at 0.5000 0.0000 0.3248; neighbours 8 Mg at 3.03–3.18 Å, 4 Ga at 3.05 Å
Mg ×1 at 0.0000 0.0000 0.8350; neighbours 10 Mg at 3.03–3.18 Å, 2 Ga at 3.03 Å
Ga ×1 at 0.0000 0.5000 0.1691; neighbours 10 Mg at 3.03–3.08 Å
Volume 82.5 Å³ per formula unit, formation energy -19 kJ/mol